Polymorphs of MgCo6O7F5 (computed, from a machine-learned potential, ±3 kcal/mol)

1) P1, 195.3 Å³ per formula unit, relative energy 5.9 kcal/mol; a = 4.966 Å, b = 5.530 Å, c = 7.281 Å, α = 83.0 °, β = 83.8 °, γ = 81.1 °
   Mg: 2 F at 1.89–1.92 Å, 4 O at 2.00–2.13 Å
   Co: 2 to 5 O at 1.79–2.06 Å, 0 to 4 F at 1.98–2.23 Å
   O: 3 Co at 1.79–2.06 Å, 0 to 1 Mg at 2.00–2.13 Å
   F: 2 to 3 Co at 1.98–2.23 Å, 0 to 1 Mg at 1.89–1.92 Å
2) P1, 208.5 Å³ per formula unit, relative energy 31.1 kcal/mol; a = 4.978 Å, b = 4.992 Å, c = 8.554 Å, α = 90.6 °, β = 91.5 °, γ = 101.1 °
   Mg: 2 F at 1.92 Å, 4 O at 2.02–2.15 Å
   Co: 3 to 4 O at 1.80–2.07 Å, 0 to 3 F at 1.94–2.12 Å
   O: 3 Co at 1.80–2.07 Å, 0 to 1 Mg at 2.02–2.15 Å
   F: 2 to 3 Co at 1.94–2.12 Å, 0 to 1 Mg at 1.92 Å
3) P1, 204.6 Å³ per formula unit, relative energy 0.0 kcal/mol; a = 5.643 Å, b = 5.775 Å, c = 7.553 Å, α = 106.7 °, β = 98.9 °, γ = 114.1 °
   Mg: 4 F at 1.97–2.01 Å, 2 O at 1.98 Å
   Co: 3 to 4 O at 1.78–1.99 Å, 1 to 3 F at 1.97–2.38 Å
   O: 3 Co at 1.78–1.99 Å, 0 to 1 Mg at 1.98 Å
   F: 0 to 1 Mg at 1.97–2.01 Å, 2 to 3 Co at 1.97–2.38 Å

Crystal structures (±3 kJ/mol per atom)

### Co3O2F4
Space group C2/m (No. 12), 36 atoms in the conventional cell
Cell: a = 8.702 Å, b = 6.716 Å, c = 7.052 Å, β = 109.68 °
Co ×4 at 0.6727 0.0000 0.1588; neighbours 2 O at 1.77–1.92 Å, 4 F at 2.02–2.04 Å
Co ×4 at 0.6428 0.0000 0.6773; neighbours 3 O at 1.78–2.11 Å, 3 F at 2.04–2.05 Å
Co ×2 at 0.5000 0.5000 0.5000; neighbours 6 F at 1.96–2.03 Å
Co ×2 at 0.0000 0.0000 0.0000; neighbours 2 O at 1.99 Å, 4 F at 2.03–2.06 Å
O ×4 at 0.5698 0.0000 0.3606; neighbours 3 Co at 1.78–2.11 Å
O ×4 at 0.2358 0.0000 0.0310; neighbours 3 Co at 1.77–1.99 Å
F ×8 at 0.6647 0.3016 0.6700; neighbours 3 Co at 2.02–2.04 Å
F ×4 at 0.8830 0.0000 0.6933; neighbours 3 Co at 1.96–2.06 Å
F ×4 at 0.5000 0.1979 0.0000; neighbours 3 Co at 2.03 Å
Volume 97.0 Å³ per formula unit, formation energy -1540 kJ/mol

### Co6O7F5
Space group C2 (No. 5), 36 atoms in the conventional cell
Cell: a = 6.407 Å, b = 6.052 Å, c = 8.813 Å, β = 90.14 °
Co ×4 at 0.4940 0.4969 0.8247; neighbours 3 O at 1.83 Å, 3 F at 1.95–2.04 Å
Co ×2 at 0.0000 0.0219 0.5000; neighbours 3 O at 1.75–1.89 Å, 3 F at 1.93–2.05 Å
Co ×4 at 0.0242 0.4952 0.6717; neighbours 4 O at 1.84–1.88 Å, 2 F at 1.92–1.97 Å
Co ×2 at 0.0000 0.4983 0.0000; neighbours 4 O at 1.88–1.90 Å, 2 F at 1.97 Å
O ×4 at 0.6877 0.4996 0.3363; neighbours 3 Co at 1.83–1.89 Å
O ×2 at 0.0000 0.3117 0.5000; neighbours 3 Co at 1.75–1.88 Å
O ×4 at 0.0136 0.3013 0.8330; neighbours 3 Co at 1.84–1.90 Å
O ×4 at 0.9877 0.6928 0.1661; neighbours 3 Co at 1.85–1.88 Å
F ×4 at 0.7242 0.4993 0.6649; neighbours 3 Co at 1.92–2.05 Å
F ×4 at 0.6920 0.4979 0.9925; neighbours 3 Co at 1.95–2.01 Å
F ×2 at 0.0000 0.7025 0.5000; neighbours 3 Co at 1.93–1.97 Å
Volume 170.9 Å³ per formula unit, formation energy -2471 kJ/mol

### Co3O2F4
Space group P2_1 (No. 4), 18 atoms in the conventional cell
Cell: a = 5.532 Å, b = 4.585 Å, c = 7.628 Å, β = 92.95 °
Co ×2 at 0.4295 0.9861 0.6467; neighbours 2 O at 1.77–1.94 Å, 4 F at 2.00–2.09 Å
Co ×2 at 0.0945 0.0346 0.3163; neighbours 2 O at 1.76–1.94 Å, 4 F at 2.01–2.11 Å
Co ×2 at 0.7618 0.9855 0.0009; neighbours 2 O at 1.91–1.99 Å, 4 F at 2.03–2.07 Å
O ×2 at 0.9504 0.6928 0.8927; neighbours 3 Co at 1.76–1.99 Å
O ×2 at 0.6164 0.7047 0.5707; neighbours 3 Co at 1.77–1.94 Å
F ×2 at 0.2946 0.7020 0.2329; neighbours 3 Co at 2.00–2.05 Å
F ×2 at 0.4444 0.8044 0.8976; neighbours 3 Co at 2.03–2.09 Å
F ×2 at 0.1149 0.8051 0.5498; neighbours 3 Co at 2.01–2.07 Å
F ×2 at 0.7855 0.7846 0.2447; neighbours 3 Co at 2.02–2.11 Å
Volume 96.6 Å³ per formula unit, formation energy -1554 kJ/mol

### Co2OF3
Space group Cm (No. 8), 24 atoms in the conventional cell
Cell: a = 6.397 Å, b = 6.698 Å, c = 6.122 Å, β = 90.67 °
Co ×2 at 0.5097 0.0000 0.7559; neighbours 2 O at 1.77–1.94 Å, 4 F at 2.04–2.07 Å
Co ×2 at 0.9732 0.0000 0.9972; neighbours 1 O at 1.89 Å, 5 F at 1.99–2.06 Å
Co ×2 at 0.0387 0.0000 0.5002; neighbours 1 O at 1.75 Å, 5 F at 2.00–2.05 Å
Co ×2 at 0.4998 0.0000 0.2509; neighbours 2 O at 1.98–2.01 Å, 4 F at 2.05–2.08 Å
O ×2 at 0.3119 0.0000 0.5127; neighbours 3 Co at 1.75–2.01 Å
O ×2 at 0.6778 0.0000 0.9881; neighbours 3 Co at 1.77–1.98 Å
F ×2 at 0.2837 0.0000 0.9952; neighbours 3 Co at 1.99–2.08 Å
F ×2 at 0.7187 0.0000 0.5047; neighbours 3 Co at 2.05–2.08 Å
F ×4 at 0.4968 0.3057 0.2562; neighbours 3 Co at 2.00–2.06 Å
F ×4 at 0.4965 0.3037 0.7414; neighbours 3 Co at 2.00–2.05 Å
Volume 65.6 Å³ per formula unit, formation energy -1106 kJ/mol

### CoOF
Space group P4_12_12 (No. 92), 12 atoms in the conventional cell
Cell: a = 4.457 Å, c = 6.040 Å
Co ×4 at 0.4693 0.4693 0.0000; neighbours 3 O at 1.79–1.92 Å, 3 F at 1.97–2.05 Å
O ×4 at 0.6847 0.3153 0.7500; neighbours 3 Co at 1.79–1.92 Å
F ×4 at 0.7175 0.2825 0.2500; neighbours 3 Co at 1.97–2.05 Å
Volume 30.0 Å³ per formula unit, formation energy -447 kJ/mol
Same arrangement of atoms: MnOF, FeOF, VOF

### Co3OF5
Space group Pmn2_1 (No. 31), 18 atoms in the conventional cell
Cell: a = 9.369 Å, b = 4.618 Å, c = 4.620 Å
Co ×2 at 0.5000 0.2871 0.0281; neighbours 1 O at 1.74 Å, 5 F at 2.01–2.05 Å
Co ×4 at 0.8395 0.2497 0.9918; neighbours 1 O at 1.98 Å, 5 F at 2.00–2.09 Å
O ×2 at 0.0000 0.4466 0.7943; neighbours 3 Co at 1.74–1.98 Å
F ×4 at 0.6654 0.4474 0.8010; neighbours 3 Co at 2.00–2.07 Å
F ×4 at 0.1668 0.9399 0.6891; neighbours 3 Co at 2.00–2.05 Å
F ×2 at 0.5000 0.9723 0.7138; neighbours 3 Co at 2.05–2.09 Å
Volume 99.9 Å³ per formula unit, formation energy -1777 kJ/mol

Polymorphs of MgCoF5 (±5 kJ/mol)

a) P2_1/c, 81.6 Å³ per formula unit, relative energy 7.3 kJ/mol
   Mg: 6 F at 1.93–2.16 Å
   Co: 6 F at 1.82–1.99 Å
   F: 1 Co at 1.90 Å, 1 Mg at 1.95 Å
   F: 1 Co at 1.91 Å, 2 Mg at 2.01–2.07 Å
   F: 1 Co at 1.82 Å, 1 Mg at 1.94 Å
   F: 1 Co at 1.87 Å, 1 Mg at 1.93 Å
   F: 2 Co at 1.96–1.99 Å, 1 Mg at 2.16 Å
b) C2/c, 82.6 Å³ per formula unit, relative energy 0.0 kJ/mol
   Mg: 7 F at 1.94–2.45 Å
   Co: 6 F at 1.82–1.97 Å
   F: 2 Co at 1.97 Å, 1 Mg at 2.10 Å
   F: 1 Co at 1.82 Å, 1 Mg at 1.94 Å
   F: 1 Co at 1.91 Å, 2 Mg at 1.96–2.45 Å

Lowest-energy products of mixtures of solids, 0 K

CoF2 + LuF3: no products of lower energy found
In2S3 + SnS: no products of lower energy found
Sb2Se3 + 3 Cd -> 2 Sb + 3 CdSe   -3.13 ± 0.3 eV
Pm2Se3 + SnSe2 -> 2 PmSe2 + SnSe   -0.09 ± 0.2 eV
ZrO2 + WO3: no products of lower energy found
2 TlBr3 + 3 Sr -> 2 Tl + 3 SrBr2   -17.89 ± 0.2 eV
3 AgI + Ce -> 3 Ag + CeI3   -4.87 ± 0.14 eV
PCl3 + ErCl3: no products of lower energy found

CoF3 + Pr -> Co + PrF3
Formation energies (kcal/mol): CoF3 -188; Pr 0; Co 0; PrF3 -406.
ΔE = 1×(0) + 1×(-406) − 1×(-188) − 1×(0) = -218 ± 2 kcal/mol

CdF2 + Hg: no products of lower energy found

Sm2O3 + Li: no products of lower energy found

Crystal structures (±3 kJ/mol per atom)

### CoPtF6
Space group R-3 (No. 148), 24 atoms in the conventional cell
Cell: a = 4.955 Å, c = 13.692 Å
Co ×3; neighbours 6 F at 2.02 Å
Pt ×3; neighbours 6 F at 1.93 Å
F ×18; neighbours 1 Pt at 1.93 Å, 1 Co at 2.02 Å
Volume 97.0 Å³ per formula unit, formation energy -1349 kJ/mol

### Rb2CoF4
Space group I4/mmm (No. 139), 14 atoms in the conventional cell
Cell: a = 4.110 Å, c = 13.621 Å
Rb ×4; neighbours 9 F at 2.79–2.91 Å
Co ×2; neighbours 6 F at 2.02–2.05 Å
F ×4; neighbours 2 Co at 2.05 Å, 4 Rb at 2.87 Å
F ×4; neighbours 1 Co at 2.02 Å, 5 Rb at 2.79–2.91 Å
Volume 115.0 Å³ per formula unit, formation energy -1857 kJ/mol

### Rb2CoF6
Space group I4/mmm (No. 139), 18 atoms in the conventional cell
Cell: a = 5.852 Å, c = 8.495 Å
Rb ×4; neighbours 12 F at 2.94–2.98 Å
Co ×2; neighbours 6 F at 1.77–1.80 Å
F ×8; neighbours 1 Co at 1.77 Å, 4 Rb at 2.98 Å
F ×4; neighbours 1 Co at 1.80 Å, 4 Rb at 2.94 Å
Volume 145.4 Å³ per formula unit, formation energy -2094 kJ/mol

### Rb2TlCoF6
Space group Fm-3m (No. 225), 40 atoms in the conventional cell
Cell: a = 8.806 Å
Rb ×8; neighbours 12 F at 3.13 Å
Tl ×4; neighbours 6 F at 2.56 Å
Co ×4; neighbours 6 F at 1.84 Å
F ×24; neighbours 1 Co at 1.84 Å, 1 Tl at 2.56 Å, 4 Rb at 3.13 Å
Volume 170.7 Å³ per formula unit, formation energy -2344 kJ/mol

### CoXeSb3F23
Space group P2_1/c (No. 14), 112 atoms in the conventional cell
Cell: a = 10.686 Å, b = 10.485 Å, c = 18.383 Å, β = 124.82 °
Co ×2; neighbours 6 F at 2.02–2.03 Å
Co ×2; neighbours 6 F at 2.01 Å
Sb ×4; neighbours 6 F at 1.84–1.94 Å
Sb ×4; neighbours 6 F at 1.84–1.93 Å
Sb ×4; neighbours 6 F at 1.85–1.93 Å
Xe ×4; neighbours 5 F at 1.81–1.84 Å
F ×4; neighbours 1 Xe at 1.81 Å
F ×4; neighbours 1 Xe at 1.84 Å
F ×4; neighbours 1 Xe at 1.84 Å
F ×4; neighbours 1 Xe at 1.84 Å
F ×4; neighbours 1 Xe at 1.84 Å
F ×4; neighbours 1 Sb at 1.93 Å, 1 Co at 2.02 Å
F ×4; neighbours 1 Sb at 1.88 Å
F ×4; neighbours 1 Sb at 1.84 Å
F ×4; neighbours 1 Sb at 1.94 Å, 1 Co at 2.01 Å
F ×4; neighbours 1 Sb at 1.85 Å
F ×4; neighbours 1 Sb at 1.85 Å
F ×4; neighbours 1 Sb at 1.93 Å, 1 Co at 2.02 Å
F ×4; neighbours 1 Sb at 1.84 Å
F ×4; neighbours 1 Sb at 1.88 Å
F ×4; neighbours 1 Sb at 1.93 Å, 1 Co at 2.01 Å
F ×4; neighbours 1 Sb at 1.85 Å
F ×4; neighbours 1 Sb at 1.85 Å
F ×4; neighbours 1 Sb at 1.92 Å, 1 Co at 2.02 Å
F ×4; neighbours 1 Sb at 1.87 Å
F ×4; neighbours 1 Sb at 1.87 Å
F ×4; neighbours 1 Sb at 1.93 Å, 1 Co at 2.03 Å
F ×4; neighbours 1 Sb at 1.85 Å
F ×4; neighbours 1 Sb at 1.85 Å
Volume 422.8 Å³ per formula unit, formation energy -5241 kJ/mol

### CoSnF6
Space group R-3 (No. 148), 24 atoms in the conventional cell
Cell: a = 5.135 Å, c = 13.888 Å
Co ×3; neighbours 6 F at 2.03 Å
Sn ×3; neighbours 6 F at 1.96 Å
F ×18; neighbours 1 Sn at 1.96 Å, 1 Co at 2.03 Å
Volume 105.7 Å³ per formula unit, formation energy -1984 kJ/mol